Crystal structures (computed, ±1.2 kcal/mol per atom)

CeOF
Space group P4/nmm (No. 129), 6 atoms in the conventional cell, origin choice 2
Cell: a = 3.920 Å, c = 5.930 Å
Ce ×2 at 0.2500 0.2500 0.2081
O ×2 at 0.2500 0.7500 0.0000
F ×2 at 0.2500 0.2500 0.6136
Volume 45.6 Å³ per formula unit, formation energy -279 kcal/mol

CeOF
Space group R-3m (No. 166), 18 atoms in the conventional cell
Cell: a = 3.981 Å, c = 19.858 Å
Ce ×6 at 0.0000 0.0000 0.2419
O ×6 at 0.0000 0.0000 0.1221
F ×6 at 0.3333 0.6667 0.0367
Volume 45.4 Å³ per formula unit, formation energy -287 kcal/mol

RbCeF4
Space group Pnma (No. 62), 24 atoms in the conventional cell
Cell: a = 6.386 Å, b = 3.791 Å, c = 15.988 Å
Rb ×4 at 0.7239 0.7500 0.7011
Ce ×4 at 0.2519 0.7500 0.0584
F ×4 at 0.6078 0.7500 0.8700
F ×4 at 0.6348 0.7500 0.0369
F ×4 at 0.4991 0.7500 0.5561
F ×4 at 0.5958 0.7500 0.3116
Volume 96.8 Å³ per formula unit, formation energy -548 kcal/mol

CeSF
Space group P4/nmm (No. 129), 6 atoms in the conventional cell, origin choice 2
Cell: a = 3.962 Å, c = 6.903 Å
Ce ×2 at 0.2500 0.2500 0.7695
S ×2 at 0.7500 0.7500 0.6496
F ×2 at 0.7500 0.2500 0.0000
Volume 54.2 Å³ per formula unit, formation energy -234 kcal/mol

CeZrF7
Space group P2_1 (No. 4), 18 atoms in the conventional cell
Cell: a = 6.278 Å, b = 5.831 Å, c = 8.440 Å, β = 102.34 °
Ce ×2 at 0.3414 0.2422 0.8130
Zr ×2 at 0.8099 0.7525 0.7230
F ×2 at 0.9516 0.4826 0.2725
F ×2 at 0.4368 0.0308 0.2868
F ×2 at 0.9587 0.0087 0.2583
F ×2 at 0.6085 0.0232 0.7101
F ×2 at 0.5625 0.4174 0.0297
F ×2 at 0.2404 0.2426 0.5188
F ×2 at 0.8566 0.7600 0.9657
Volume 150.9 Å³ per formula unit, formation energy -860 kcal/mol

CeFe5
Space group P6/mmm (No. 191), 6 atoms in the conventional cell
Cell: a = 5.064 Å, c = 4.028 Å
Ce ×1 at 0.0000 0.0000 0.0000
Fe ×3 at 0.0000 0.5000 0.5000
Fe ×2 at 0.3333 0.6667 0.0000
Volume 89.5 Å³ per formula unit, formation energy 1 kcal/mol

Ce4Fe
Space group I4_1/amd (No. 141), 20 atoms in the conventional cell, origin choice 2
Cell: a = 8.423 Å, c = 8.127 Å
Ce ×16 at 0.2929 0.2500 0.9630
Fe ×4 at 0.5000 0.2500 0.6250
Volume 144.2 Å³ per formula unit, formation energy 4 kcal/mol

CeFe2
Space group Fd-3m (No. 227), 24 atoms in the conventional cell, origin choice 2
Cell: a = 7.314 Å
Ce ×8 at 0.6250 0.1250 0.6250
Fe ×16 at 0.7500 0.2500 0.0000
Volume 48.9 Å³ per formula unit, formation energy -3 kcal/mol

* * *

Ce5G3, G = Ge, Sn and Pb, space group P6_3/mcm (No. 193) (±0.05 eV/atom)

compound  a (Å)  c (Å)  G–Ce distance (Å)  energy of formation (eV/atom)
Ce5Ge3    8.871  6.576  3.04               -0.773
Ce5Sn3    9.350  6.730  3.21               -0.787
Ce5Pb3    9.413  6.768  3.23               -0.719

* * *

Ce7A3, A = Ni, Pd and Pt, space group P6_3mc (No. 186) (±5 kJ/mol per atom)

compound: Ce7Ni3, Ce7Pd3, Ce7Pt3
a (Å): 9.791, 10.170, 10.147
c (Å): 6.170, 6.329, 6.293
volume per formula unit (Å³): 256.1, 283.4, 280.6
A–Ce distance (Å): 2.80, 2.92, 2.91
formation energy from the elements (kJ/mol): -213, -462, -688